Crystal structures (calculated, ±0.05 eV/atom)

### Sc6Co2In
Space group Immm (No. 71), 36 atoms in the conventional cell
Cell: a = 8.824 Å, b = 8.884 Å, c = 9.313 Å
Sc ×8 at 0.2828 0.5000 0.7633; neighbours 2 Co at 2.59–2.84 Å, 2 In at 2.92–3.11 Å, 9 Sc at 3.13–3.83 Å
Sc ×8 at 0.5000 0.2058 0.6875; neighbours 3 Co at 2.57–2.77 Å, 10 Sc at 3.13–3.66 Å, 1 In at 3.14 Å
Sc ×8 at 0.3092 0.2163 0.0000; neighbours 3 Co at 2.78–2.98 Å, 2 In at 3.03–3.34 Å, 10 Sc at 3.22–3.84 Å
In ×2 at 0.5000 0.5000 0.5000; neighbours 12 Sc at 3.11–3.34 Å
In ×2 at 0.5000 0.5000 0.0000; neighbours 8 Sc at 2.92–3.03 Å, 2 Co at 3.28 Å
Co ×4 at 0.1281 0.5000 0.0000; neighbours 1 Co at 2.26 Å, 8 Sc at 2.59–2.98 Å, 1 In at 3.28 Å
Co ×4 at 0.5000 0.0000 0.8819; neighbours 1 Co at 2.20 Å, 8 Sc at 2.57–2.84 Å
Volume 182.5 Å³ per formula unit, formation energy -0.342 eV/atom

---

### AlH4PO6
Space group Pbca (No. 61), 96 atoms in the conventional cell
Cell: a = 8.511 Å, b = 9.572 Å, c = 9.789 Å
Al ×8 at 0.6549 0.6688 0.1333; neighbours 6 O at 1.85–1.96 Å
P ×8 at 0.9693 0.8533 0.1481; neighbours 4 O at 1.52 Å
H ×8 at 0.3451 0.5867 0.1803; neighbours 1 O at 0.98 Å
H ×8 at 0.2023 0.6795 0.1208; neighbours 1 O at 0.98 Å
H ×8 at 0.6377 0.0733 0.9701; neighbours 1 O at 0.97 Å
H ×8 at 0.2996 0.4541 0.4307; neighbours 1 O at 0.99 Å
O ×8 at 0.0125 0.7907 0.2861; neighbours 1 P at 1.52 Å, 1 Al at 1.86 Å
O ×8 at 0.9804 0.0131 0.1488; neighbours 1 P at 1.53 Å, 1 Al at 1.89 Å
O ×8 at 0.5838 0.7941 0.4586; neighbours 1 P at 1.54 Å, 1 Al at 1.85 Å
O ×8 at 0.3266 0.9459 0.9382; neighbours 2 H at 0.97–0.99 Å, 1 Al at 1.96 Å
O ×8 at 0.7346 0.6141 0.3071; neighbours 2 H at 0.98 Å, 1 Al at 1.90 Å
O ×8 at 0.2990 0.8159 0.3886; neighbours 1 P at 1.54 Å, 1 Al at 1.88 Å
Volume 99.7 Å³ per formula unit, formation energy -2.085 eV/atom

---

### Li9Co5Mn2O16
Space group Cm (No. 8), 64 atoms in the conventional cell
Cell: a = 18.908 Å, b = 2.821 Å, c = 9.831 Å, β = 94.96 °
Li ×2 at 0.1312 0.5000 0.9372; neighbours 6 O at 2.04–2.17 Å
Li ×2 at 0.3705 0.5000 0.8079; neighbours 6 O at 2.03–2.18 Å
Li ×2 at 0.1264 0.0000 0.6795; neighbours 6 O at 1.98–2.17 Å
Li ×2 at 0.3758 0.0000 0.5540; neighbours 6 O at 1.94–2.18 Å
Li ×2 at 0.1202 0.5000 0.4367; neighbours 6 O at 1.98–2.20 Å
Li ×2 at 0.3715 0.5000 0.3197; neighbours 6 O at 1.97–2.31 Å
Li ×2 at 0.1268 0.0000 0.1976; neighbours 6 O at 1.92–2.20 Å
Li ×2 at 0.3732 0.0000 0.0665; neighbours 6 O at 2.04–2.16 Å
Li ×2 at 0.0018 0.0000 0.5025; neighbours 6 O at 2.02–2.10 Å
Mn ×2 at 0.0003 0.0000 0.0013; neighbours 6 O at 1.82–1.96 Å
Mn ×2 at 0.0019 0.5000 0.7402; neighbours 6 O at 1.76–2.04 Å
Co ×2 at 0.2508 0.0000 0.8745; neighbours 6 O at 1.92 Å
Co ×2 at 0.2500 0.5000 0.6245; neighbours 6 O at 1.91–1.93 Å
Co ×2 at 0.2494 0.0000 0.3746; neighbours 6 O at 1.92 Å
Co ×2 at 0.4957 0.0000 0.2767; neighbours 6 O at 1.76–2.37 Å
Co ×2 at 0.2502 0.5000 0.1243; neighbours 6 O at 1.91–1.93 Å
O ×2 at 0.0572 0.5000 0.0770; neighbours 2 Mn at 1.89 Å, 3 Li at 2.04–2.20 Å, 1 Co at 2.37 Å
O ×2 at 0.3047 0.5000 0.9667; neighbours 3 Co at 1.92 Å, 3 Li at 2.08–2.10 Å
O ×2 at 0.0551 0.0000 0.8410; neighbours 3 Mn at 1.95 Å, 3 Li at 2.17 Å
O ×2 at 0.3045 0.0000 0.7170; neighbours 3 Co at 1.92 Å, 3 Li at 2.04–2.18 Å
O ×2 at 0.0593 0.5000 0.6090; neighbours 1 Mn at 1.76 Å, 5 Li at 1.98–2.13 Å
O ×2 at 0.3027 0.5000 0.4676; neighbours 3 Co at 1.91 Å, 3 Li at 2.03–2.10 Å
O ×2 at 0.0625 0.0000 0.3384; neighbours 4 Li at 1.92–2.06 Å, 2 Co at 1.96 Å
O ×2 at 0.3033 0.0000 0.2165; neighbours 3 Co at 1.91–1.93 Å, 3 Li at 2.06–2.11 Å
O ×2 at 0.1971 0.5000 0.7833; neighbours 3 Co at 1.92 Å, 3 Li at 2.04–2.14 Å
O ×2 at 0.4437 0.5000 0.6688; neighbours 2 Mn at 1.89 Å, 4 Li at 2.03–2.16 Å
O ×2 at 0.1966 0.0000 0.5329; neighbours 3 Co at 1.91 Å, 3 Li at 2.04–2.18 Å
O ×2 at 0.4343 0.0000 0.4011; neighbours 1 Co at 1.76 Å, 5 Li at 1.94–2.10 Å
O ×2 at 0.1968 0.5000 0.2806; neighbours 3 Co at 1.91 Å, 3 Li at 2.05–2.20 Å
O ×2 at 0.4443 0.5000 0.1425; neighbours 1 Mn at 1.82 Å, 3 Li at 2.04–2.31 Å, 2 Co at 2.11 Å
O ×2 at 0.1965 0.0000 0.0312; neighbours 3 Co at 1.92 Å, 3 Li at 2.04–2.19 Å
O ×2 at 0.4458 0.0000 0.9085; neighbours 3 Mn at 1.93–2.04 Å, 3 Li at 2.16–2.18 Å
Volume 261.2 Å³ per formula unit, formation energy -1.877 eV/atom

---

### ZnTiO3
Space group R3c (No. 161), 30 atoms in the conventional cell
Cell: a = 5.074 Å, c = 13.675 Å
Ti ×6 at 0.3333 0.6667 0.1663; neighbours 6 O at 1.85–2.10 Å
Zn ×6 at 0.0000 0.0000 0.2207; neighbours 6 O at 2.01–2.24 Å
O ×18 at 0.0350 0.3228 0.1031; neighbours 2 Ti at 1.85–2.10 Å, 2 Zn at 2.01–2.24 Å
Volume 50.8 Å³ per formula unit, formation energy -2.685 eV/atom
Same arrangement of atoms: NaCaH3, ZnSnS3, CaSnS3, LiTaO3